# Crystal structures (computed, ±1.2 kcal/mol per atom)

### NaScSe2O6
Space group Pnma (No. 62), 40 atoms in the conventional cell
Cell: a = 12.675 Å, b = 5.464 Å, c = 8.102 Å
Na ×4; neighbours 8 O at 2.46–2.88 Å
Sc ×4; neighbours 6 O at 2.06–2.12 Å
Se ×4; neighbours 3 O at 1.68 Å
Se ×4; neighbours 3 O at 1.69 Å
O ×4; neighbours 1 Se at 1.68 Å, 1 Sc at 2.06 Å
O ×4; neighbours 1 Se at 1.69 Å, 1 Sc at 2.10 Å, 2 Na at 2.88 Å
O ×8; neighbours 1 Se at 1.69 Å, 1 Sc at 2.12 Å, 2 Na at 2.46–2.57 Å
O ×8; neighbours 1 Se at 1.69 Å, 1 Sc at 2.09 Å, 1 Na at 2.84 Å
Volume 140.3 Å³ per formula unit, formation energy -457 kcal/mol

### LuNiSn
Space group Pnma (No. 62), 12 atoms in the conventional cell
Cell: a = 6.912 Å, b = 4.386 Å, c = 7.536 Å
Lu ×4; neighbours 6 Ni at 2.94–3.22 Å, 6 Sn at 3.05–3.16 Å, 6 Lu at 3.53–4.39 Å
Ni ×4; neighbours 4 Sn at 2.55–2.73 Å, 6 Lu at 2.94–3.22 Å
Sn ×4; neighbours 4 Ni at 2.55–2.73 Å, 6 Lu at 3.05–3.16 Å
Volume 57.1 Å³ per formula unit, formation energy -53 kcal/mol

### MgCl2
Space group P6_3/mmc (No. 194), 6 atoms in the conventional cell
Cell: a = 4.296 Å, c = 9.482 Å
Mg ×2; neighbours 5 Cl at 2.37–2.48 Å
Cl ×2; neighbours 3 Mg at 2.48 Å
Cl ×2; neighbours 2 Mg at 2.37 Å
Volume 75.8 Å³ per formula unit, formation energy -139 kcal/mol

### ThF4
Space group C2/c (No. 15), 60 atoms in the conventional cell
Cell: a = 13.225 Å, b = 9.407 Å, c = 9.004 Å, β = 132.38 °
Th ×4; neighbours 10 F at 2.26–2.71 Å
Th ×8; neighbours 10 F at 2.27–3.22 Å
F ×4; neighbours 2 Th at 2.32 Å
F ×8; neighbours 3 Th at 2.45–2.72 Å
F ×8; neighbours 3 Th at 2.31–2.71 Å
F ×4; neighbours 2 Th at 2.27 Å
F ×8; neighbours 2 Th at 2.26–2.29 Å
F ×8; neighbours 3 Th at 2.31–3.22 Å
F ×8; neighbours 2 Th at 2.30 Å
Volume 69.0 Å³ per formula unit, formation energy -498 kcal/mol